As2TeO4 polymorphs (calculated, machine-learned potential, ±7 meV/atom)

A) P1, 119.4 Å³ per formula unit, energy above the lowest 0 meV/atom; a = 3.964 Å, b = 5.940 Å, c = 6.035 Å, α = 62.0 °, β = 84.4 °, γ = 72.3 °
   Te: 4 O at 1.98–2.02 Å, 1 As at 2.98 Å
   As: 2 O at 1.79–1.84 Å, 1 As at 2.57 Å, 0 to 1 Te at 2.98 Å
   O: 1 As at 1.79–1.84 Å, 1 Te at 1.98–2.02 Å
B) P1, 127.5 Å³ per formula unit, energy above the lowest 500 meV/atom; a = 4.156 Å, b = 5.464 Å, c = 33.725 Å, α = 87.7 °, β = 90.0 °, γ = 89.7 °
   Te: 0 to 1 O at 2.01–2.36 Å, 1 to 3 As at 2.59–2.91 Å
   As: 0 to 3 O at 1.77–1.87 Å, 0 to 3 Te at 2.59–2.91 Å
   O: 0 to 1 O at 1.47–1.56 Å, 0 to 2 As at 1.77–1.87 Å, 0 to 1 Te at 2.01–2.36 Å